Relaxed crystal structure (computed, from a machine-learned potential, ±3 kJ/mol per atom)

### K2CuAuF6
Space group P-1 (No. 2), 10 atoms in the conventional cell
Cell: a = 5.765 Å, b = 5.772 Å, c = 5.822 Å, α = 95.78 °, β = 115.28 °, γ = 113.72 °
K ×2 at 0.4828 0.2424 0.7339; neighbours 9 F at 2.62–3.32 Å
Cu ×1 at 0.0000 0.5000 0.5000; neighbours 6 F at 1.86–2.30 Å
Au ×1 at 0.0000 0.0000 0.0000; neighbours 4 F at 2.05–2.13 Å
F ×2 at 0.0532 0.8136 0.2852; neighbours 1 Au at 2.05 Å, 1 Cu at 2.30 Å, 3 K at 2.71–2.93 Å
F ×2 at 0.6075 0.2750 0.2288; neighbours 1 Cu at 1.86 Å, 4 K at 2.62–3.32 Å
F ×2 at 0.8639 0.6577 0.6935; neighbours 1 Cu at 1.96 Å, 1 Au at 2.13 Å, 2 K at 2.64–2.74 Å
Volume 151.4 Å³ per formula unit, formation energy −1959 kJ/mol